# Crystal structures (computed, machine-learned potential, ±0.05 eV/atom)

Ag3IrO4
Space group P4_122 (No. 91), 32 atoms in the conventional cell
Cell: a = 7.081 Å, c = 8.431 Å
Ag ×4 at 0.0000 0.1947 0.0000
Ag ×4 at 0.0000 0.7406 0.0000
Ag ×4 at 0.2038 0.5000 0.2500
Ir ×4 at 0.2797 0.5000 0.7500
O ×8 at 0.0852 0.3073 0.7390
O ×8 at 0.3058 0.4806 0.9825
Volume 105.7 Å³ per formula unit, formation energy -0.327 eV/atom

---

Pr2IrAg
Space group Fm-3m (No. 225), 16 atoms in the conventional cell
Cell: a = 7.180 Å
Pr ×8 at 0.7500 0.2500 0.2500
Ag ×4 at 0.0000 0.0000 0.0000
Ir ×4 at 0.0000 0.0000 0.5000
Volume 92.5 Å³ per formula unit, formation energy -0.449 eV/atom

---

Sc2IrAg
Space group Fm-3m (No. 225), 16 atoms in the conventional cell
Cell: a = 6.574 Å
Sc ×8 at 0.2500 0.7500 0.7500
Ag ×4 at 0.0000 0.0000 0.0000
Ir ×4 at 0.5000 0.5000 0.5000
Volume 71.0 Å³ per formula unit, formation energy -0.637 eV/atom


# Crystal structure

Sm2IrAg
Space group Fm-3m (No. 225), 16 atoms in the conventional cell
Cell: a = 7.069 Å
Sm ×8 at 0.2500 0.7500 0.7500; neighbours 4 Ag at 3.06 Å, 4 Ir at 3.06 Å, 6 Sm at 3.53 Å
Ag ×4 at 0.0000 0.0000 0.5000; neighbours 8 Sm at 3.06 Å, 6 Ir at 3.53 Å
Ir ×4 at 0.0000 0.0000 0.0000; neighbours 8 Sm at 3.06 Å, 6 Ag at 3.53 Å
Volume 88.3 Å³ per formula unit, formation energy -0.502 eV/atom